Crystal structures (computed, machine-learned potential, ±0.03 eV/atom)

### Co5V3O16
Space group P1 (No. 1), 24 atoms in the conventional cell
Cell: a = 5.558 Å, b = 5.583 Å, c = 8.550 Å, α = 89.75 °, β = 89.78 °, γ = 60.98 °
V ×1 at 0.8585 0.8515 0.2117; neighbours 6 O at 1.76–2.02 Å, 2 Co at 2.66 Å
V ×1 at 0.6307 0.1789 0.6814; neighbours 6 O at 1.70–2.21 Å, 1 Co at 2.63 Å, 1 V at 2.85 Å
V ×1 at 0.1544 0.7100 0.7321; neighbours 6 O at 1.71–2.23 Å, 1 Co at 2.59 Å, 1 V at 2.85 Å
Co ×1 at 0.8382 0.3403 0.2070; neighbours 6 O at 1.84–1.97 Å, 1 V at 2.68 Å
Co ×1 at 0.6661 0.6604 0.4782; neighbours 6 O at 1.84–1.95 Å
Co ×1 at 0.3473 0.8303 0.2066; neighbours 6 O at 1.84–1.96 Å, 1 V at 2.66 Å
Co ×1 at 0.1665 0.1670 0.7128; neighbours 6 O at 1.86–1.95 Å, 2 V at 2.59–2.63 Å
Co ×1 at 0.3328 0.3247 0.9840; neighbours 6 O at 1.85–1.90 Å
O ×1 at 0.8241 0.3234 0.6012; neighbours 1 V at 1.76 Å, 2 Co at 1.92–1.95 Å
O ×1 at 0.5254 0.5185 0.3328; neighbours 3 Co at 1.84–1.87 Å
O ×1 at 0.6748 0.6664 0.0979; neighbours 2 Co at 1.84 Å, 1 V at 2.02 Å
O ×1 at 0.0081 0.0004 0.3312; neighbours 1 V at 1.76 Å, 2 Co at 1.96 Å
O ×1 at 0.9939 0.0090 0.8358; neighbours 2 V at 1.71–2.21 Å, 1 Co at 1.90 Å
O ×1 at 0.3333 0.8156 0.6038; neighbours 1 V at 1.76 Å, 2 Co at 1.94–1.95 Å
O ×1 at 0.9586 0.5237 0.3403; neighbours 2 Co at 1.85–1.86 Å, 1 V at 1.97 Å
O ×1 at 0.5303 0.9512 0.3405; neighbours 2 Co at 1.84–1.87 Å, 1 V at 1.96 Å
O ×1 at 0.1720 0.1640 0.1044; neighbours 3 Co at 1.84 Å
O ×1 at 0.8284 0.8270 0.6100; neighbours 2 V at 1.83–1.91 Å, 1 Co at 1.94 Å
O ×1 at 0.4770 0.0404 0.8402; neighbours 2 Co at 1.86 Å, 1 V at 1.95 Å
O ×1 at 0.0444 0.4741 0.8390; neighbours 2 Co at 1.86–1.87 Å, 1 V at 1.93 Å
O ×1 at 0.3253 0.3333 0.5850; neighbours 2 V at 1.70–2.23 Å, 1 Co at 1.90 Å
O ×1 at 0.6646 0.1596 0.1006; neighbours 1 V at 1.79 Å, 2 Co at 1.90–1.93 Å
O ×1 at 0.4772 0.4738 0.8392; neighbours 2 V at 1.87–1.98 Å, 1 Co at 1.87 Å
O ×1 at 0.1682 0.6568 0.1000; neighbours 1 V at 1.80 Å, 2 Co at 1.90–1.93 Å
Volume 232.0 Å³ per formula unit, formation energy -1.566 eV/atom

---

### CoV2O6
Space group C2/c (No. 15), 36 atoms in the conventional cell
Cell: a = 9.936 Å, b = 8.903 Å, c = 5.784 Å, β = 111.14 °
V ×8 at 0.7975 0.4091 0.2603; neighbours 4 O at 1.64–1.77 Å
Co ×4 at 0.0000 0.9163 0.7500; neighbours 6 O at 2.03–2.14 Å
O ×8 at 0.6154 0.4191 0.1411; neighbours 1 V at 1.69 Å, 2 Co at 2.09–2.14 Å
O ×8 at 0.8533 0.2340 0.2782; neighbours 1 V at 1.64 Å, 1 Co at 2.03 Å
O ×8 at 0.8631 0.5090 0.0583; neighbours 2 V at 1.77 Å
Volume 119.3 Å³ per formula unit, formation energy -2.120 eV/atom

---

### CoVO3
Space group P-1 (No. 2), 10 atoms in the conventional cell
Cell: a = 4.905 Å, b = 5.001 Å, c = 5.391 Å, α = 117.25 °, β = 90.25 °, γ = 118.41 °
V ×2 at 0.3543 0.7165 0.0546; neighbours 6 O at 1.77–2.13 Å, 1 V at 2.85 Å
Co ×2 at 0.8474 0.7090 0.5686; neighbours 6 O at 1.98–2.22 Å
O ×2 at 0.5350 0.4859 0.7610; neighbours 2 V at 1.94–1.98 Å, 2 Co at 2.03–2.07 Å
O ×2 at 0.0732 0.7903 0.2321; neighbours 2 V at 1.77–2.13 Å, 2 Co at 2.04–2.22 Å
O ×2 at 0.2682 0.8292 0.7621; neighbours 2 V at 1.87–2.00 Å, 2 Co at 1.98–2.21 Å
Volume 49.6 Å³ per formula unit, formation energy -2.018 eV/atom

---

### CoV5O23
Space group P1 (No. 1), 58 atoms in the conventional cell
Cell: a = 8.505 Å, b = 10.246 Å, c = 10.373 Å, α = 93.23 °, β = 104.49 °, γ = 112.73 °
V ×1 at 0.0835 0.1999 0.8626; neighbours 6 O at 1.58–2.43 Å
V ×1 at 0.9074 0.7878 0.1344; neighbours 6 O at 1.57–2.39 Å
V ×1 at 0.4238 0.1673 0.8265; neighbours 6 O at 1.58–2.53 Å
V ×1 at 0.5439 0.8275 0.1630; neighbours 6 O at 1.58–2.35 Å
V ×1 at 0.4054 0.2733 0.1019; neighbours 6 O at 1.64–2.27 Å
V ×1 at 0.5854 0.7261 0.9036; neighbours 6 O at 1.67–2.31 Å
V ×1 at 0.6706 0.4788 0.9823; neighbours 6 O at 1.66–2.21 Å
V ×1 at 0.3000 0.5226 0.0044; neighbours 6 O at 1.65–2.21 Å
V ×1 at 0.6545 0.5899 0.2798; neighbours 6 O at 1.58–2.39 Å
V ×1 at 0.3321 0.4167 0.7216; neighbours 6 O at 1.58–2.46 Å
Co ×1 at 0.9205 0.1063 0.2032; neighbours 3 O at 1.59–1.76 Å
Co ×1 at 0.0280 0.7543 0.7668; neighbours 4 O at 1.60–1.98 Å
O ×1 at 0.8783 0.0993 0.8254; neighbours 1 V at 1.58 Å
O ×1 at 0.1115 0.8910 0.1743; neighbours 1 V at 1.57 Å
O ×1 at 0.1142 0.2995 0.7224; neighbours 2 V at 1.78–1.84 Å
O ×1 at 0.8778 0.7100 0.2814; neighbours 2 V at 1.79–1.82 Å
O ×1 at 0.1856 0.0903 0.8150; neighbours 2 V at 1.78–1.84 Å
O ×1 at 0.8022 0.9182 0.1802; neighbours 1 Co at 1.76 Å, 2 V at 1.97 Å
O ×1 at 0.4602 0.0405 0.7665; neighbours 1 V at 1.58 Å
O ×1 at 0.5125 0.9575 0.2223; neighbours 1 V at 1.58 Å
O ×1 at 0.6690 0.3258 0.9188; neighbours 2 V at 1.66–2.03 Å
O ×1 at 0.3049 0.6751 0.0829; neighbours 2 V at 1.70–1.95 Å
O ×1 at 0.4600 0.1556 0.0328; neighbours 2 V at 1.64–2.10 Å
O ×1 at 0.5227 0.8463 0.9649; neighbours 2 V at 1.67–2.04 Å
O ×1 at 0.4451 0.2082 0.3088; neighbours 1 O at 1.20 Å, 1 V at 2.27 Å
O ×1 at 0.5378 0.7954 0.6946; neighbours 1 O at 1.20 Å, 1 V at 2.31 Å
O ×1 at 0.1804 0.1916 0.0587; neighbours 2 V at 1.69–2.01 Å
O ×1 at 0.8092 0.8124 0.9459; neighbours 2 V at 1.68–2.00 Å
O ×1 at 0.3946 0.3697 0.9545; neighbours 6 V at 1.87–2.53 Å
O ×1 at 0.5927 0.6439 0.0564; neighbours 6 V at 1.84–2.39 Å
O ×1 at 0.8834 0.6080 0.0445; neighbours 2 V at 1.71–1.93 Å
O ×1 at 0.0976 0.3919 0.9598; neighbours 2 V at 1.65–2.11 Å
O ×1 at 0.6478 0.4348 0.1644; neighbours 3 V at 1.91–2.01 Å
O ×1 at 0.3252 0.5721 0.8405; neighbours 3 V at 1.84–2.07 Å
O ×1 at 0.6732 0.5415 0.4229; neighbours 1 V at 1.58 Å
O ×1 at 0.3088 0.4705 0.5807; neighbours 1 V at 1.58 Å
O ×1 at 0.5843 0.7407 0.2999; neighbours 2 V at 1.75–1.88 Å
O ×1 at 0.4004 0.2674 0.6971; neighbours 2 V at 1.75–1.86 Å
O ×1 at 0.3921 0.4697 0.1838; neighbours 3 V at 2.02–2.19 Å
O ×1 at 0.5899 0.5388 0.8249; neighbours 3 V at 1.84–2.06 Å
O ×1 at 0.9201 0.3848 0.3909; neighbours 1 O at 1.21 Å
O ×1 at 0.0965 0.6464 0.5528; neighbours 1 O at 1.23 Å
O ×1 at 0.1863 0.5670 0.2801; neighbours 1 O at 1.18 Å
O ×1 at 0.8910 0.4653 0.6603; neighbours 1 O at 1.22 Å
O ×1 at 0.8433 0.2026 0.1157; neighbours 1 Co at 1.59 Å
O ×1 at 0.1591 0.8285 0.9159; neighbours 1 Co at 1.60 Å
O ×1 at 0.0964 0.1922 0.3262; neighbours 1 Co at 1.59 Å
O ×1 at 0.8738 0.7958 0.6826; neighbours 1 Co at 1.60 Å
O ×1 at 0.2528 0.4853 0.3016; neighbours 1 O at 1.18 Å
O ×1 at 0.9243 0.5443 0.7654; neighbours 1 O at 1.22 Å, 1 Co at 1.98 Å
O ×1 at 0.8183 0.2765 0.4163; neighbours 1 O at 1.21 Å
O ×1 at 0.1699 0.7458 0.6494; neighbours 1 O at 1.23 Å, 1 Co at 1.94 Å
O ×1 at 0.7497 0.0163 0.5262; neighbours 1 O at 1.21 Å
O ×1 at 0.3293 0.9385 0.4618; neighbours 1 O at 1.21 Å
O ×1 at 0.8816 0.0169 0.5023; neighbours 1 O at 1.21 Å
O ×1 at 0.2120 0.9712 0.4765; neighbours 1 O at 1.21 Å
O ×1 at 0.4598 0.2593 0.4209; neighbours 1 O at 1.20 Å
O ×1 at 0.5191 0.7469 0.5807; neighbours 1 O at 1.20 Å
Volume 397.7 Å³ per formula unit, formation energy -1.294 eV/atom